Crystal structures (computed, ±1.2 kcal/mol per atom)

SrCoTbNdO6
Space group F-43m (No. 216), 40 atoms in the conventional cell
Cell: a = 7.906 Å
Sr ×4 at 0.5000 0.5000 0.5000; neighbours 12 O at 2.80 Å
Tb ×4 at 0.7500 0.2500 0.2500; neighbours 6 O at 2.08 Å
Nd ×4 at 0.0000 0.0000 0.0000; neighbours 12 O at 2.80 Å
Co ×4 at 0.2500 0.2500 0.2500; neighbours 6 O at 1.87 Å
O ×24 at 0.7500 0.5133 0.2500; neighbours 1 Co at 1.87 Å, 1 Tb at 2.08 Å, 2 Nd at 2.80 Å, 2 Sr at 2.80 Å
Volume 123.5 Å³ per formula unit, formation energy -647 kcal/mol
Same arrangement of atoms: SrEuDyFeO6, NaSrInWO6, CaPrFeZrO6, BaZnLaTaO6

Nd12Co6Pb
Space group Im-3 (No. 204), 38 atoms in the conventional cell
Cell: a = 9.869 Å
Nd ×24 at 0.8035 0.5000 0.6942; neighbours 4 Co at 2.70–3.55 Å, 1 Pb at 3.56 Å, 10 Nd at 3.59–3.88 Å
Co ×12 at 0.0000 0.6148 0.5000; neighbours 1 Co at 2.27 Å, 8 Nd at 2.70–3.55 Å
Pb ×2 at 0.5000 0.5000 0.5000; neighbours 12 Nd at 3.56 Å
Volume 480.7 Å³ per formula unit, formation energy -88 kcal/mol
Same arrangement of atoms: Nd12Co6Sn, Y12Ni6In, Dy12Ni6Pb, Pr12Ni6Pb

PrNdCo10
Space group Pmmm (No. 47), 12 atoms in the conventional cell
Cell: a = 3.948 Å, b = 5.000 Å, c = 8.663 Å
Pr ×1 at 0.0000 0.5000 0.5000; neighbours 18 Co at 2.89–3.19 Å, 4 Pr at 3.95–5.00 Å, 4 Nd at 5.00 Å
Nd ×1 at 0.0000 0.0000 0.0000; neighbours 18 Co at 2.88–3.19 Å, 4 Nd at 3.95–5.00 Å, 4 Pr at 5.00 Å
Co ×2 at 0.0000 0.0000 0.3330; neighbours 9 Co at 2.44–2.89 Å, 1 Nd at 2.88 Å, 2 Pr at 2.89 Å
Co ×2 at 0.0000 0.5000 0.8336; neighbours 9 Co at 2.44–2.89 Å, 2 Nd at 2.89 Å, 1 Pr at 2.89 Å
Co ×1 at 0.5000 0.0000 0.5000; neighbours 8 Co at 2.45–2.50 Å, 4 Pr at 3.19 Å
Co ×1 at 0.5000 0.5000 0.0000; neighbours 8 Co at 2.44–2.50 Å, 4 Nd at 3.19 Å
Co ×4 at 0.5000 0.2493 0.2492; neighbours 8 Co at 2.44–2.51 Å, 2 Nd at 3.18 Å, 2 Pr at 3.19 Å
Volume 171.0 Å³ per formula unit, formation energy -16 kcal/mol

* * *

Crystal structures (±0.05 eV per atom)

### NdCoSb3
Space group Pbcm (No. 57), 40 atoms in the conventional cell
Cell: a = 12.577 Å, b = 6.084 Å, c = 12.020 Å
Nd ×4 at 0.3049 0.2249 0.7500; neighbours 9 Sb at 3.18–3.29 Å, 2 Co at 3.27 Å, 4 Nd at 4.17–4.39 Å
Nd ×4 at 0.6997 0.2500 0.5000; neighbours 9 Sb at 3.19–3.43 Å, 2 Co at 3.50 Å, 4 Nd at 4.17–4.39 Å
Co ×8 at 0.0982 0.0393 0.3642; neighbours 6 Sb at 2.56–2.61 Å, 1 Co at 2.74 Å, 2 Nd at 3.27–3.50 Å
Sb ×4 at 0.7839 0.2334 0.7500; neighbours 2 Co at 2.61 Å, 1 Sb at 3.02 Å, 4 Nd at 3.19–3.29 Å
Sb ×4 at 0.9417 0.6078 0.7500; neighbours 4 Co at 2.56–2.60 Å, 3 Sb at 3.02–3.31 Å, 1 Nd at 3.18 Å
Sb ×4 at 0.2228 0.2500 0.5000; neighbours 2 Co at 2.60 Å, 1 Sb at 3.15 Å, 4 Nd at 3.18 Å
Sb ×4 at 0.0275 0.7500 0.5000; neighbours 4 Co at 2.56–2.61 Å, 5 Sb at 3.12–3.31 Å, 1 Nd at 3.43 Å
Sb ×8 at 0.5028 0.9866 0.6241; neighbours 4 Sb at 2.99–3.04 Å, 4 Nd at 3.25–3.31 Å
Volume 115.0 Å³ per formula unit, formation energy -3.51 eV per formula unit

---

### Nd2CoSb4
Space group P-4m2 (No. 115), 7 atoms in the conventional cell
Cell: a = 4.337 Å, c = 9.491 Å
Nd ×2 at 0.0000 0.5000 0.7369; neighbours 2 Co at 3.12 Å, 9 Sb at 3.24–3.44 Å, 4 Nd at 4.34 Å
Co ×1 at 0.0000 0.0000 0.5000; neighbours 4 Sb at 2.47 Å, 4 Nd at 3.12 Å
Sb ×2 at 0.0000 0.5000 0.3747; neighbours 2 Co at 2.47 Å, 5 Nd at 3.24–3.44 Å
Sb ×1 at 0.0000 0.0000 0.0000; neighbours 4 Sb at 3.07 Å, 4 Nd at 3.31 Å
Sb ×1 at 0.5000 0.5000 0.0000; neighbours 4 Sb at 3.07 Å, 4 Nd at 3.31 Å
Volume 178.5 Å³ per formula unit, formation energy -5.95 eV per formula unit
Same arrangement of atoms: Nd2FeSb4, Dy2NiSb4, Ho2NiSb4

---

### NdCoSi3
Space group I4mm (No. 107), 10 atoms in the conventional cell
Cell: a = 4.090 Å, c = 9.583 Å
Nd ×2 at 0.0000 0.0000 0.9959; neighbours 12 Si at 2.98–3.20 Å, 5 Co at 3.26–3.29 Å, 4 Nd at 4.09 Å
Co ×2 at 0.5000 0.5000 0.8393; neighbours 5 Si at 2.24–2.26 Å, 5 Nd at 3.26–3.29 Å
Si ×2 at 0.0000 0.0000 0.5729; neighbours 1 Co at 2.24 Å, 4 Si at 2.59 Å, 4 Nd at 2.98 Å
Si ×4 at 0.5000 0.0000 0.7384; neighbours 2 Co at 2.26 Å, 2 Si at 2.59 Å, 4 Nd at 3.10–3.20 Å
Volume 80.1 Å³ per formula unit, formation energy -3.38 eV per formula unit
Same arrangement of atoms: ThRuSi3, GdCoSi3, EuRhSi3, EuNiSi3